# Relaxed crystal structures (calculated, ±0.05 eV/atom)

### EuAgP
Space group P6_3/mmc (No. 194), 6 atoms in the conventional cell
Cell: a = 4.373 Å, c = 8.042 Å
Eu ×2 at 0.0000 0.0000 0.0000
Ag ×2 at 0.6667 0.3333 0.2500
P ×2 at 0.6667 0.3333 0.7500
Volume 66.6 Å³ per formula unit, formation energy -0.853 eV/atom

### Ar
Space group P6_3/mmc (No. 194), 2 atoms in the conventional cell
Cell: a = 3.719 Å, c = 6.064 Å
Ar ×2 at 0.3333 0.6667 0.2500
Volume 36.3 Å³ per formula unit, formation energy 0.000 eV/atom

### Zr5Sn3C
Space group P6_3/mcm (No. 193), 18 atoms in the conventional cell
Cell: a = 8.387 Å, c = 5.807 Å
Zr ×4 at 0.6667 0.3333 0.0000
Zr ×6 at 0.0000 0.7789 0.2500
Sn ×6 at 0.0000 0.4044 0.2500
C ×2 at 0.0000 0.0000 0.0000
Volume 176.9 Å³ per formula unit, formation energy -0.830 eV/atom

### Li7Cu5Mn12O32
Space group P1 (No. 1), 56 atoms in the conventional cell
Cell: a = 7.900 Å, b = 8.238 Å, c = 8.275 Å, α = 90.17 °, β = 90.26 °, γ = 90.17 °
Li ×1 at 0.0048 0.9968 0.9994
Li ×1 at 0.8755 0.6282 0.8788
Li ×1 at 0.1268 0.1291 0.6202
Li ×1 at 0.9960 0.4960 0.5004
Li ×1 at 0.4959 0.0040 0.4998
Li ×1 at 0.6278 0.3707 0.3808
Li ×1 at 0.3711 0.8725 0.1200
Mn ×1 at 0.1261 0.3747 0.8785
Mn ×1 at 0.3713 0.1265 0.8690
Mn ×1 at 0.6278 0.8773 0.8653
Mn ×1 at 0.3730 0.3762 0.6324
Mn ×1 at 0.6298 0.6267 0.6280
Mn ×1 at 0.8737 0.8753 0.6203
Mn ×1 at 0.3710 0.6260 0.3811
Mn ×1 at 0.1275 0.8734 0.3702
Mn ×1 at 0.8738 0.1227 0.3675
Mn ×1 at 0.1233 0.6244 0.1335
Mn ×1 at 0.8736 0.3707 0.1311
Mn ×1 at 0.6272 0.1227 0.1215
Cu ×1 at 0.2259 0.7547 0.7561
Cu ×1 at 0.7712 0.2546 0.7448
Cu ×1 at 0.2737 0.2452 0.2537
Cu ×1 at 0.7233 0.7421 0.2419
Cu ×1 at 0.5102 0.5148 0.0074
O ×1 at 0.1329 0.6077 0.9073
O ×1 at 0.8887 0.3809 0.8987
O ×1 at 0.6175 0.1133 0.8855
O ×1 at 0.3835 0.8997 0.8671
O ×1 at 0.1396 0.1473 0.8735
O ×1 at 0.3663 0.3612 0.8644
O ×1 at 0.6284 0.6542 0.8521
O ×1 at 0.8638 0.8836 0.8429
O ×1 at 0.1369 0.3813 0.6556
O ×1 at 0.3793 0.1527 0.6441
O ×1 at 0.6333 0.8619 0.6332
O ×1 at 0.8616 0.6483 0.6236
O ×1 at 0.6173 0.4003 0.6295
O ×1 at 0.3832 0.6123 0.6163
O ×1 at 0.1109 0.8828 0.6024
O ×1 at 0.8645 0.1077 0.5928
O ×1 at 0.3626 0.3929 0.4066
O ×1 at 0.6090 0.6168 0.3973
O ×1 at 0.8814 0.8864 0.3846
O ×1 at 0.1174 0.0993 0.3692
O ×1 at 0.3589 0.8533 0.3764
O ×1 at 0.1306 0.6388 0.3663
O ×1 at 0.8815 0.3458 0.3563
O ×1 at 0.6378 0.1171 0.3444
O ×1 at 0.3577 0.6242 0.1589
O ×1 at 0.1180 0.8480 0.1454
O ×1 at 0.8681 0.1360 0.1354
O ×1 at 0.6430 0.3488 0.1295
O ×1 at 0.8826 0.5972 0.1321
O ×1 at 0.1193 0.3873 0.1143
O ×1 at 0.3889 0.1164 0.1012
O ×1 at 0.6352 0.8914 0.0912
Volume 538.5 Å³ per formula unit, formation energy -1.803 eV/atom

### LaPdCd2
Space group Cmcm (No. 63), 16 atoms in the conventional cell
Cell: a = 4.335 Å, b = 10.131 Å, c = 8.239 Å
La ×4 at 0.0000 0.4353 0.2500
Cd ×8 at 0.5000 0.3554 0.5510
Pd ×4 at 0.0000 0.2796 0.7500
Volume 90.5 Å³ per formula unit, formation energy -0.612 eV/atom

### MgV3O8
Space group P2_1/c (No. 14), 48 atoms in the conventional cell
Cell: a = 7.707 Å, b = 8.553 Å, c = 10.314 Å, β = 119.23 °
Mg ×4 at 0.3029 0.3163 0.6184
V ×4 at 0.7746 0.0069 0.6205
V ×4 at 0.7126 0.0003 0.1859
V ×4 at 0.7365 0.3217 0.3982
O ×4 at 0.3065 0.9969 0.9907
O ×4 at 0.0397 0.0180 0.6902
O ×4 at 0.3969 0.1559 0.7866
O ×4 at 0.9770 0.3041 0.4875
O ×4 at 0.2957 0.1542 0.4769
O ×4 at 0.6844 0.1647 0.5137
O ×4 at 0.2833 0.9982 0.2352
O ×4 at 0.6303 0.1681 0.2293
Volume 148.3 Å³ per formula unit, formation energy -2.546 eV/atom